Relaxed crystal structures (calculated, machine-learned potential, ±0.03 eV per atom)

Na2CaTi3P4S2O24
Space group P1 (No. 1), 108 atoms in the conventional cell
Cell: a = 8.509 Å, b = 8.514 Å, c = 22.038 Å, α = 89.57 °, β = 89.96 °, γ = 60.02 °
Na: neighbours 6 to 7 O at 2.34–2.96 Å
Ca: neighbours 6 O at 2.19–2.33 Å
Ti: neighbours 6 O at 1.82–2.17 Å
P: neighbours 4 O at 1.48–1.59 Å
S: neighbours 4 O at 1.43–1.51 Å
O: neighbours 0 to 1 S at 1.43–1.51 Å, 0 to 1 Ti at 1.82–2.17 Å, 0 to 1 P at 1.48–1.59 Å, 0 to 1 Ca at 2.19–2.33 Å, 0 to 1 Na at 2.34–2.96 Å
Volume 461.0 Å³ per formula unit, formation energy -93.55 eV per formula unit

CaO
Space group Ibam (No. 72), 16 atoms in the conventional cell
Cell: a = 7.859 Å, b = 7.925 Å, c = 4.728 Å
Ca ×8 at 0.1488 0.8527 0.5000
O ×8 at 0.1472 0.1461 0.5000
Volume 36.8 Å³ per formula unit, formation energy -6.23 eV per formula unit

SiO2
Space group Pbcn (No. 60), 12 atoms in the conventional cell
Cell: a = 4.049 Å, b = 5.004 Å, c = 4.463 Å
Si ×4 at 0.5000 0.3479 0.2500
O ×8 at 0.2686 0.6175 0.0804
Volume 22.6 Å³ per formula unit, formation energy -9.03 eV per formula unit

Co2FeSe4
Space group C2/m (No. 12), 14 atoms in the conventional cell
Cell: a = 12.302 Å, b = 3.530 Å, c = 6.154 Å, β = 119.63 °
Fe ×2 at 0.5000 0.5000 0.5000
Co ×4 at 0.7404 0.0000 0.2255
Se ×4 at 0.8723 0.0000 0.0429
Se ×4 at 0.6369 0.0000 0.4713
Volume 116.1 Å³ per formula unit, formation energy -2.64 eV per formula unit

Dy6FeTe2
Space group P-62m (No. 189), 9 atoms in the conventional cell
Cell: a = 8.177 Å, c = 3.991 Å
Dy ×3 at 0.6008 0.0000 0.5000
Dy ×3 at 0.0000 0.2362 0.0000
Fe ×1 at 0.0000 0.0000 0.5000
Te ×2 at 0.3333 0.6667 0.0000
Volume 231.1 Å³ per formula unit, formation energy -6.54 eV per formula unit

CuPr4S7
Space group P2_1 (No. 4), 24 atoms in the conventional cell
Cell: a = 9.486 Å, b = 7.012 Å, c = 9.516 Å, β = 118.58 °
Pr ×2 at 0.8109 0.2423 0.1802
Pr ×2 at 0.8417 0.2074 0.6263
Pr ×2 at 0.3715 0.2092 0.1582
Pr ×2 at 0.6307 0.6852 0.3706
Cu ×2 at 0.0008 0.3571 0.9982
S ×2 at 0.8646 0.8415 0.1360
S ×2 at 0.8642 0.8153 0.7377
S ×2 at 0.2639 0.8165 0.1396
S ×2 at 0.5426 0.4956 0.0840
S ×2 at 0.9137 0.4899 0.4525
S ×2 at 0.5278 0.3837 0.4700
S ×2 at 0.6728 0.0519 0.3257
Volume 277.9 Å³ per formula unit, formation energy -23.46 eV per formula unit

Nd3MnAlS7
Space group P6_3 (No. 173), 24 atoms in the conventional cell
Cell: a = 9.914 Å, c = 6.026 Å
Nd ×6 at 0.3764 0.2330 0.7412
Mn ×2 at 0.0000 0.0000 0.5332
Al ×2 at 0.6667 0.3333 0.1622
S ×2 at 0.6667 0.3333 0.5287
S ×6 at 0.2422 0.1474 0.2935
S ×6 at 0.5184 0.0967 0.0121
Volume 256.4 Å³ per formula unit, formation energy -24.05 eV per formula unit

Cs3Fe2F9
Space group P6_3/mmc (No. 194), 28 atoms in the conventional cell
Cell: a = 6.270 Å, c = 14.604 Å
Cs ×2 at 0.6667 0.3333 0.2500
Cs ×4 at 0.6667 0.3333 0.9311
Fe ×4 at 0.0000 0.0000 0.6509
F ×6 at 0.2665 0.1332 0.7500
F ×12 at 0.3032 0.1516 0.0926
Volume 248.6 Å³ per formula unit, formation energy -40.09 eV per formula unit

---

Relaxed crystal structures (±0.07 eV per atom)

### RbNaLi6Si2O8
Space group C2/m (No. 12), 72 atoms in the conventional cell
Cell: a = 15.590 Å, b = 6.263 Å, c = 7.745 Å, β = 90.54 °
Rb ×4 at 0.2553 0.5000 0.0306; neighbours 9 O at 2.89–3.56 Å
Na ×4 at 0.5000 0.7520 0.5000; neighbours 8 O at 2.50–2.64 Å
Li ×4 at 0.3587 0.0000 0.6347; neighbours 4 O at 1.88–2.01 Å
Li ×8 at 0.0728 0.2535 0.1276; neighbours 4 O at 1.89–2.32 Å
Li ×8 at 0.3135 0.2428 0.3588; neighbours 4 O at 1.90–2.35 Å
Li ×4 at 0.0673 0.0000 0.7838; neighbours 4 O at 1.89–2.01 Å
Si ×4 at 0.1462 0.0000 0.3591; neighbours 4 O at 1.63 Å
Si ×4 at 0.0710 0.5000 0.7922; neighbours 4 O at 1.63 Å
O ×8 at 0.1947 0.7809 0.2994; neighbours 1 Si at 1.64 Å, 3 Li at 1.91–2.32 Å, 2 Rb at 2.89–3.01 Å
O ×8 at 0.1016 0.7192 0.8898; neighbours 1 Si at 1.64 Å, 3 Li at 1.91–2.35 Å, 2 Rb at 2.90–2.96 Å
O ×4 at 0.1321 0.0000 0.5678; neighbours 1 Si at 1.63 Å, 3 Li at 1.90–1.96 Å, 2 Na at 2.64 Å, 1 Rb at 3.56 Å
O ×4 at 0.0519 0.0000 0.2636; neighbours 1 Si at 1.64 Å, 3 Li at 1.89–1.93 Å, 2 Na at 2.55 Å
O ×4 at 0.4675 0.0000 0.7593; neighbours 1 Si at 1.63 Å, 3 Li at 1.89–1.94 Å, 2 Na at 2.59 Å
O ×4 at 0.3842 0.0000 0.3984; neighbours 1 Si at 1.64 Å, 3 Li at 1.88–1.90 Å, 2 Na at 2.50 Å
Volume 189.0 Å³ per formula unit, formation energy -47.19 eV per formula unit

---

### C6H24Cl6N3Sb
Space group P-1 (No. 2), 80 atoms in the conventional cell
Cell: a = 9.427 Å, b = 9.929 Å, c = 10.846 Å, α = 65.88 °, β = 77.85 °, γ = 77.30 °
Sb ×2 at 0.1726 0.4853 0.3488; neighbours 4 Cl at 2.38–2.78 Å
H ×2 at 0.7008 0.3510 0.3668; neighbours 1 N at 1.03 Å
H ×2 at 0.5744 0.5032 0.3330; neighbours 1 N at 1.03 Å
H ×2 at 0.7484 0.5180 0.3242; neighbours 1 N at 1.03 Å
H ×2 at 0.1185 0.8737 0.4274; neighbours 1 N at 1.03 Å
H ×2 at 0.0034 0.8353 0.3516; neighbours 1 N at 1.03 Å
H ×2 at 0.9602 0.9854 0.3878; neighbours 1 N at 1.03 Å
H ×2 at 0.5310 0.1157 0.5755; neighbours 1 N at 1.03 Å
H ×2 at 0.3654 0.1750 0.6457; neighbours 1 N at 1.03 Å
H ×2 at 0.3930 0.0169 0.6232; neighbours 1 N at 1.03 Å
H ×2 at 0.8243 0.4442 0.1366; neighbours 1 C at 1.09 Å
H ×2 at 0.6453 0.4077 0.1495; neighbours 1 C at 1.09 Å
H ×2 at 0.6875 0.6533 0.9627; neighbours 1 C at 1.09 Å
H ×2 at 0.7228 0.7159 0.0833; neighbours 1 C at 1.09 Å
H ×2 at 0.5455 0.6758 0.0921; neighbours 1 C at 1.09 Å
H ×2 at 0.1778 0.0829 0.2356; neighbours 1 C at 1.09 Å
H ×2 at 0.2049 0.9271 0.1875; neighbours 1 C at 1.09 Å
H ×2 at 0.0679 0.1542 0.0211; neighbours 1 C at 1.09 Å
H ×2 at 0.9324 0.1679 0.1564; neighbours 1 C at 1.09 Å
H ×2 at 0.9563 0.0129 0.1085; neighbours 1 C at 1.09 Å
H ×2 at 0.5729 0.9084 0.7799; neighbours 1 C at 1.09 Å
H ×2 at 0.5417 0.0793 0.8039; neighbours 1 C at 1.09 Å
H ×2 at 0.3979 0.8917 0.9930; neighbours 1 C at 1.09 Å
H ×2 at 0.3120 0.8733 0.8728; neighbours 1 C at 1.09 Å
H ×2 at 0.2778 0.0446 0.8956; neighbours 1 C at 1.09 Å
C ×2 at 0.7081 0.4815 0.1594; neighbours 2 H at 1.09 Å, 1 N at 1.49 Å, 1 C at 1.51 Å
C ×2 at 0.6629 0.6423 0.0689; neighbours 3 H at 1.09 Å, 1 C at 1.51 Å
C ×2 at 0.1232 0.0066 0.2198; neighbours 2 H at 1.09 Å, 1 N at 1.49 Å, 1 C at 1.51 Å
C ×2 at 0.0131 0.0901 0.1207; neighbours 3 H at 1.09 Å, 1 C at 1.51 Å
C ×2 at 0.4905 0.0022 0.7860; neighbours 2 H at 1.09 Å, 1 N at 1.49 Å, 1 C at 1.51 Å
C ×2 at 0.3615 0.9503 0.8930; neighbours 3 H at 1.09 Å, 1 C at 1.51 Å
N ×2 at 0.6810 0.4621 0.3054; neighbours 3 H at 1.03 Å, 1 C at 1.49 Å
N ×2 at 0.0478 0.9191 0.3556; neighbours 3 H at 1.03 Å, 1 C at 1.49 Å
N ×2 at 0.4427 0.0831 0.6488; neighbours 3 H at 1.03 Å, 1 C at 1.49 Å
Cl ×2 at 0.1395 0.3038 0.6704
Cl ×2 at 0.3899 0.3083 0.3371; neighbours 1 Sb at 2.41 Å
Cl ×2 at 0.3611 0.6553 0.3640; neighbours 1 Sb at 2.78 Å
Cl ×2 at 0.0309 0.3138 0.3276; neighbours 1 Sb at 2.49 Å
Cl ×2 at 0.2048 0.6211 0.1083; neighbours 1 Sb at 2.38 Å
Cl ×2 at 0.7378 0.0972 0.4362
Volume 447.7 Å³ per formula unit, formation energy -18.32 eV per formula unit

---

### Li9Co5Mn2O16
Space group P1 (No. 1), 32 atoms in the conventional cell
Cell: a = 4.853 Å, b = 6.335 Å, c = 8.509 Å, α = 97.45 °, β = 95.31 °, γ = 97.04 °
Li ×1 at 0.7542 0.5654 0.9555; neighbours 6 O at 1.97–2.21 Å
Li ×1 at 0.2340 0.9241 0.5425; neighbours 6 O at 1.96–2.25 Å
Li ×1 at 0.7620 0.3299 0.1947; neighbours 6 O at 2.01–2.22 Å
Li ×1 at 0.2474 0.4536 0.0796; neighbours 6 O at 1.93–2.26 Å
Li ×1 at 0.7519 0.8144 0.6802; neighbours 6 O at 1.93–2.13 Å
Li ×1 at 0.2463 0.1807 0.3096; neighbours 6 O at 2.00–2.14 Å
Li ×1 at 0.2498 0.6911 0.8141; neighbours 6 O at 1.97–2.12 Å
Li ×1 at 0.7547 0.0419 0.4231; neighbours 6 O at 1.93–2.24 Å
Li ×1 at 0.0003 0.7452 0.2544; neighbours 6 O at 1.99–2.08 Å
Mn ×1 at 0.9991 0.9971 0.0046; neighbours 6 O at 1.84–1.97 Å
Mn ×1 at 0.5011 0.3749 0.6230; neighbours 6 O at 1.89–1.92 Å
Co ×1 at 0.4994 0.1265 0.8752; neighbours 6 O at 1.91 Å
Co ×1 at 0.0006 0.5005 0.4982; neighbours 6 O at 1.87–1.96 Å
Co ×1 at 0.4990 0.8739 0.1262; neighbours 6 O at 1.88–1.96 Å
Co ×1 at 0.0003 0.2503 0.7501; neighbours 6 O at 1.90–1.92 Å
Co ×1 at 0.5004 0.6266 0.3731; neighbours 6 O at 1.89–1.97 Å
O ×1 at 0.1316 0.7413 0.0293; neighbours 1 Mn at 1.84 Å, 1 Co at 1.94 Å, 4 Li at 1.97–2.07 Å
O ×1 at 0.6317 0.1143 0.6694; neighbours 2 Co at 1.91 Å, 1 Mn at 1.91 Å, 3 Li at 2.07–2.25 Å
O ×1 at 0.1384 0.4732 0.2989; neighbours 2 Co at 1.87–1.91 Å, 4 Li at 1.98–2.01 Å
O ×1 at 0.6090 0.6082 0.1645; neighbours 2 Co at 1.89 Å, 4 Li at 1.93–2.03 Å
O ×1 at 0.1317 0.9907 0.7929; neighbours 2 Co at 1.90 Å, 1 Mn at 1.97 Å, 3 Li at 2.07–2.23 Å
O ×1 at 0.6331 0.3591 0.4206; neighbours 1 Mn at 1.89 Å, 2 Co at 1.91–1.96 Å, 3 Li at 2.07–2.16 Å
O ×1 at 0.6330 0.8644 0.9150; neighbours 2 Co at 1.91–1.96 Å, 1 Mn at 1.91 Å, 3 Li at 2.09–2.13 Å
O ×1 at 0.1357 0.2337 0.5448; neighbours 1 Mn at 1.90 Å, 2 Co at 1.92–1.96 Å, 3 Li at 2.07–2.18 Å
O ×1 at 0.3689 0.3876 0.8297; neighbours 2 Co at 1.91 Å, 1 Mn at 1.92 Å, 3 Li at 2.09–2.26 Å
O ×1 at 0.8647 0.7595 0.4684; neighbours 2 Co at 1.88–1.92 Å, 4 Li at 1.93–2.00 Å
O ×1 at 0.3643 0.1393 0.0795; neighbours 1 Mn at 1.90 Å, 2 Co at 1.91–1.95 Å, 3 Li at 2.08–2.22 Å
O ×1 at 0.8685 0.2646 0.9548; neighbours 2 Co at 1.91 Å, 1 Mn at 1.96 Å, 3 Li at 2.05–2.17 Å
O ×1 at 0.3693 0.6354 0.5859; neighbours 1 Mn at 1.89 Å, 2 Co at 1.92–1.97 Å, 3 Li at 2.08 Å
O ×1 at 0.8642 0.0284 0.1998; neighbours 1 Mn at 1.84 Å, 1 Co at 1.92 Å, 4 Li at 2.01–2.08 Å
O ×1 at 0.8645 0.5107 0.7086; neighbours 1 Mn at 1.90 Å, 2 Co at 1.91–1.96 Å, 3 Li at 2.10–2.21 Å
O ×1 at 0.3907 0.8933 0.3338; neighbours 2 Co at 1.88 Å, 4 Li at 1.93–2.06 Å
Volume 255.9 Å³ per formula unit, formation energy -60.78 eV per formula unit

---

### Ba2YZrO6
Space group Fm-3m (No. 225), 40 atoms in the conventional cell
Cell: a = 8.596 Å
Ba ×8 at 0.7500 0.2500 0.7500; neighbours 12 O at 3.04 Å
Y ×4 at 0.5000 0.0000 0.0000; neighbours 6 O at 2.22 Å
Zr ×4 at 0.5000 0.0000 0.5000; neighbours 6 O at 2.08 Å
O ×24 at 0.2420 0.0000 0.0000; neighbours 1 Zr at 2.08 Å, 1 Y at 2.22 Å, 4 Ba at 3.04 Å
Volume 158.8 Å³ per formula unit, formation energy -33.13 eV per formula unit

---

### SrAcAu2
Space group Fm-3m (No. 225), 16 atoms in the conventional cell
Cell: a = 7.611 Å
Sr ×4 at 0.0000 0.0000 0.0000; neighbours 8 Au at 3.30 Å, 6 Ac at 3.81 Å
Ac ×4 at 0.5000 0.0000 0.0000; neighbours 8 Au at 3.30 Å, 6 Sr at 3.81 Å
Au ×8 at 0.2500 0.7500 0.7500; neighbours 4 Ac at 3.30 Å, 4 Sr at 3.30 Å
Volume 110.2 Å³ per formula unit, formation energy -2.65 eV per formula unit

---

### Ca2CdSb2
Space group Pnma (No. 62), 20 atoms in the conventional cell
Cell: a = 7.212 Å, b = 4.596 Å, c = 17.462 Å
Ca ×4 at 0.2741 0.7500 0.9467; neighbours 6 Sb at 3.17–3.75 Å, 3 Cd at 3.63–3.89 Å, 2 Ca at 3.78–4.06 Å
Ca ×4 at 0.0350 0.2500 0.2278; neighbours 5 Sb at 3.12–3.19 Å, 4 Cd at 3.36–3.55 Å, 4 Ca at 3.69–4.06 Å
Cd ×4 at 0.1384 0.2500 0.6512; neighbours 4 Sb at 2.82–2.99 Å, 7 Ca at 3.36–3.89 Å
Sb ×4 at 0.7544 0.7500 0.1835; neighbours 2 Cd at 2.89–2.99 Å, 6 Ca at 3.16–3.24 Å
Sb ×4 at 0.2564 0.7500 0.5715; neighbours 2 Cd at 2.82 Å, 5 Ca at 3.12–3.75 Å
Volume 144.7 Å³ per formula unit, formation energy -4.53 eV per formula unit

---

### BaSr4Ti5O15
Space group Cm (No. 8), 50 atoms in the conventional cell
Cell: a = 5.541 Å, b = 5.531 Å, c = 19.586 Å, β = 90.17 °
Ba ×2 at 0.9964 0.0000 0.0008; neighbours 12 O at 2.74–2.89 Å
Sr ×2 at 0.9929 0.0000 0.2038; neighbours 12 O at 2.68–2.85 Å
Sr ×2 at 0.9917 0.0000 0.4026; neighbours 12 O at 2.68–2.86 Å
Sr ×2 at 0.9914 0.0000 0.6011; neighbours 12 O at 2.68–2.86 Å
Sr ×2 at 0.9918 0.0000 0.7992; neighbours 12 O at 2.67–2.86 Å
Ti ×2 at 0.4883 0.0000 0.1061; neighbours 6 O at 1.86–2.13 Å
Ti ×2 at 0.4872 0.0000 0.3043; neighbours 6 O at 1.87–2.04 Å
Ti ×2 at 0.4867 0.0000 0.5027; neighbours 6 O at 1.87–2.04 Å
Ti ×2 at 0.4868 0.0000 0.7012; neighbours 6 O at 1.87–2.04 Å
Ti ×2 at 0.4869 0.0000 0.8997; neighbours 6 O at 1.88–2.04 Å
O ×2 at 0.5026 0.0000 0.9973; neighbours 2 Ti at 1.91–2.13 Å, 4 Ba at 2.74–2.81 Å
O ×2 at 0.5076 0.0000 0.2009; neighbours 2 Ti at 1.86–2.03 Å, 4 Sr at 2.69–2.85 Å
O ×2 at 0.5077 0.0000 0.3995; neighbours 2 Ti at 1.87–2.03 Å, 4 Sr at 2.68–2.86 Å
O ×2 at 0.5074 0.0000 0.5979; neighbours 2 Ti at 1.87–2.03 Å, 4 Sr at 2.68–2.86 Å
O ×2 at 0.5070 0.0000 0.7964; neighbours 2 Ti at 1.87–2.03 Å, 4 Sr at 2.69–2.86 Å
O ×4 at 0.2568 0.7506 0.1030; neighbours 2 Ti at 1.88–2.03 Å, 2 Sr at 2.74–2.82 Å, 2 Ba at 2.78–2.82 Å
O ×4 at 0.2571 0.7504 0.3001; neighbours 2 Ti at 1.88–2.04 Å, 4 Sr at 2.68–2.85 Å
O ×4 at 0.2567 0.7504 0.4986; neighbours 2 Ti at 1.88–2.04 Å, 4 Sr at 2.68–2.85 Å
O ×4 at 0.2564 0.7504 0.6971; neighbours 2 Ti at 1.88–2.04 Å, 4 Sr at 2.68–2.84 Å
O ×4 at 0.2559 0.7509 0.8944; neighbours 2 Ti at 1.88–2.04 Å, 2 Sr at 2.67–2.74 Å, 2 Ba at 2.83–2.89 Å
Volume 300.1 Å³ per formula unit, formation energy -86.73 eV per formula unit

---

### Li2ZnGeO4
Space group Pc (No. 7), 16 atoms in the conventional cell
Cell: a = 5.005 Å, b = 5.412 Å, c = 8.044 Å, β = 128.28 °
Li ×2 at 0.5020 0.3365 0.0001; neighbours 4 O at 1.97–1.99 Å
Li ×2 at 0.7534 0.1726 0.7517; neighbours 4 O at 1.93–1.97 Å
Zn ×2 at 0.2487 0.1652 0.2479; neighbours 4 O at 1.95–1.98 Å
Ge ×2 at 0.9965 0.3323 0.5004; neighbours 4 O at 1.75 Å
O ×2 at 0.6460 0.6750 0.0003; neighbours 1 Ge at 1.75 Å, 2 Li at 1.93–1.97 Å, 1 Zn at 1.96 Å
O ×2 at 0.8792 0.1782 0.2718; neighbours 1 Ge at 1.76 Å, 2 Li at 1.97–1.99 Å, 1 Zn at 1.98 Å
O ×2 at 0.1095 0.6382 0.5004; neighbours 1 Ge at 1.75 Å, 2 Li at 1.95–1.97 Å, 1 Zn at 1.97 Å
O ×2 at 0.3387 0.1800 0.7285; neighbours 1 Ge at 1.76 Å, 1 Zn at 1.95 Å, 2 Li at 1.97–1.99 Å
Volume 85.5 Å³ per formula unit, formation energy -17.59 eV per formula unit